Crystal structure (calculated, ±3 kJ/mol per atom)

Na5Eu4Si4O16F
Space group I-4 (No. 82), 60 atoms in the conventional cell
Cell: a = 11.698 Å, c = 5.424 Å
Na ×8 at 0.9112 0.1053 0.2367
Na ×2 at 0.5000 0.0000 0.2500
Eu ×8 at 0.8839 0.6835 0.2263
Si ×8 at 0.7473 0.8973 0.2608
O ×8 at 0.8855 0.8925 0.2262
O ×8 at 0.6842 0.9519 0.0227
O ×8 at 0.7114 0.9652 0.5104
O ×8 at 0.2033 0.2664 0.8125
F ×2 at 0.5000 0.0000 0.7500
Volume 371.1 Å³ per formula unit, formation energy -9084 kJ/mol
Same arrangement of atoms: Na5Ca4P4O16F, Na5Tm4Si4O16F, Na5Tb4Si4O16F

Lowest-energy products of mixtures of solids, 0 K

2 EuF3 + 3 Ba = 2 Eu + 3 BaF2   -424 ± 20 kJ/mol
CuF2 + LiF: no products of lower energy found
2 AsBr3 + 3 Rh = RhAs2 + 2 RhBr3   -196 ± 20 kJ/mol
2 ZnO + 4 Na2O = Na2ZnO2 + Na6ZnO4   -74 ± 30 kJ/mol
AlCl3 + Os: no products of lower energy found
HgS + 2 Pd = PdHg + PdS   -107 ± 13 kJ/mol
TlF + NbF5: no products of lower energy found
FeI2 + 2 Cs = Fe + 2 CsI   -582 ± 10 kJ/mol

EuF2 + Fe: no products of lower energy found

PrCl3 + Pt: no products of lower energy found

3 EuCl2 + RuCl3 = Ru + 3 EuCl3
Formation energies (eV): EuCl2 -8.5558; RuCl3 -2.6626; Ru 0.0000; EuCl3 -9.6220.
ΔE = 1×(0.0000) + 3×(-9.6220) − 3×(-8.5558) − 1×(-2.6626) ≈ -0.54 ± 0.3 eV

BaCl2 + V: no products of lower energy found

PI3 + Dy = P + DyI3
Formation energies (eV): PI3 -0.24; Dy 0.00; P 0.00; DyI3 -6.05.
ΔE = 1×(0.00) + 1×(-6.05) − 1×(-0.24) − 1×(0.00) = -5.81 ± 0.1 eV

3 PbS2 + 4 Ho = 3 Pb + 2 Ho2S3
Formation energies (eV): PbS2 -0.9211; Ho 0.0000; Pb 0.0000; Ho2S3 -11.9689.
ΔE = 3×(0.0000) + 2×(-11.9689) − 3×(-0.9211) − 4×(0.0000) ≈ -21.17 ± 0.4 eV

Bi2S3 + Co2S3: no products of lower energy found

3 HgO + As2O3 = Hg + 2 HgAsO3
Formation energies (eV): HgO -0.929; As2O3 -6.896; Hg 0.000; HgAsO3 -5.821.
ΔE = 1×(0.000) + 2×(-5.821) − 3×(-0.929) − 1×(-6.896) ≈ -1.96 ± 0.2 eV

Bond lengths by coordination number

bond       neighbours  average length, median (Å)  average length, middle 80% (Å)  crystals  example
Eu(III)–F  6           2.21                        2.20–2.23                       5         K3EuF6
Eu(III)–F  8           2.31                        2.30–2.33                       5         EuZrF7

Lowest-energy products of mixtures of solids, 0 K

EuF3 + Ta: no products of lower energy found
3 CuO + Cr = Cu2O + CuCrO2   -94 ± 3 kcal/mol
InF3 + Pb: no products of lower energy found
YCl3 + LuCl3: no products of lower energy found

Polymorphs of EuFeO3 (±3 kJ/mol)

a) Imma, 57.3 Å³ per formula unit, relative energy 20.6 kJ/mol; a = 5.408 Å, b = 7.749 Å, c = 5.464 Å
   Eu (0.000, 0.750, 0.982): 12 O at 2.25–3.21 Å
   Fe (0.000, 0.500, 0.500): 6 O at 1.98–2.02 Å
   O (0.750, 0.440, 0.250): 2 Fe at 1.98 Å, 4 Eu at 2.37–3.12 Å
   O (0.500, 0.750, 0.106): 2 Fe at 2.02 Å, 4 Eu at 2.25–3.21 Å

b) Pm-3m, 56.2 Å³ per formula unit, relative energy 99.8 kJ/mol; a = 3.830 Å
   Eu (0.500, 0.500, 0.500): 12 O at 2.71 Å
   Fe (0.000, 0.000, 0.000): 6 O at 1.92 Å
   O (0.500, 0.000, 0.000): 2 Fe at 1.92 Å, 4 Eu at 2.71 Å

c) Pnma, 57.2 Å³ per formula unit, relative energy 0.0 kJ/mol; a = 5.601 Å, b = 7.640 Å, c = 5.346 Å
   Eu (0.563, 0.750, 0.985): 9 O at 2.28–3.18 Å
   Fe (0.000, 0.500, 0.000): 6 O at 1.99–2.03 Å
   O (0.967, 0.750, 0.101): 2 Fe at 1.99 Å, 3 Eu at 2.28–3.18 Å
   O (0.802, 0.552, 0.696): 2 Fe at 2.01–2.03 Å, 3 Eu at 2.31–2.68 Å

Polymorphs of MgEu2Fe2O5 (±1.5 kcal/mol)

a) Cm, 155.0 Å³ per formula unit, relative energy 0.0 kcal/mol
   Eu: 5 to 6 O at 2.36–2.75 Å
   Mg: 4 O at 1.94–2.02 Å
   Fe: 3 to 4 O at 1.87–2.04 Å
   O: 1 to 2 Fe at 1.87–2.04 Å, 0 to 2 Mg at 1.94–2.02 Å, 1 to 3 Eu at 2.36–2.75 Å

b) Amm2, 145.0 Å³ per formula unit, relative energy 27.9 kcal/mol
   Eu: 6 O at 2.23–2.53 Å
   Mg: 4 O at 2.00–2.15 Å
   Fe: 4 O at 1.97–2.12 Å
   O: 1 to 2 Fe at 1.97–2.12 Å, 0 to 1 Mg at 2.00–2.15 Å, 2 to 3 Eu at 2.23–2.53 Å

Crystal structures (±0.05 eV/atom)

### Eu2FeSnO6
Space group Fm-3m (No. 225), 40 atoms in the conventional cell
Cell: a = 7.898 Å
Eu ×8; neighbours 12 O at 2.79 Å
Fe ×4; neighbours 6 O at 1.95 Å
Sn ×4; neighbours 6 O at 2.00 Å
O ×24; neighbours 1 Fe at 1.95 Å, 1 Sn at 2.00 Å, 4 Eu at 2.79 Å
Volume 123.2 Å³ per formula unit, formation energy -2.466 eV/atom

### SrTbEuFeO6
Space group F-43m (No. 216), 40 atoms in the conventional cell
Cell: a = 7.965 Å
Sr ×4; neighbours 12 O at 2.82 Å
Tb ×4; neighbours 6 O at 2.11 Å
Eu ×4; neighbours 12 O at 2.82 Å
Fe ×4; neighbours 6 O at 1.88 Å
O ×24; neighbours 1 Fe at 1.88 Å, 1 Tb at 2.11 Å, 2 Eu at 2.82 Å, 2 Sr at 2.82 Å
Volume 126.3 Å³ per formula unit, formation energy -2.739 eV/atom

### Eu2FeWO6
Space group Fm-3m (No. 225), 40 atoms in the conventional cell
Cell: a = 7.910 Å
Eu ×8; neighbours 12 O at 2.80 Å
Fe ×4; neighbours 6 O at 2.04 Å
W ×4; neighbours 6 O at 1.91 Å
O ×24; neighbours 1 W at 1.91 Å, 1 Fe at 2.04 Å, 4 Eu at 2.80 Å
Volume 123.7 Å³ per formula unit, formation energy -2.670 eV/atom

### Eu2FePt7P3
Space group I-4m2 (No. 119), 26 atoms in the conventional cell
Cell: a = 4.051 Å, c = 26.587 Å
Eu ×4; neighbours 6 P at 3.04–3.10 Å, 9 Pt at 3.09–3.40 Å, 4 Eu at 4.05 Å
Fe ×2; neighbours 12 Pt at 2.75–2.86 Å
P ×4; neighbours 5 Pt at 2.33–2.42 Å, 4 Eu at 3.10 Å
P ×2; neighbours 4 Pt at 2.32 Å, 4 Eu at 3.04 Å
Pt ×4; neighbours 2 P at 2.42 Å, 6 Pt at 2.75–2.86 Å, 2 Fe at 2.75 Å, 2 Eu at 3.23 Å
Pt ×4; neighbours 2 P at 2.41 Å, 6 Pt at 2.77–2.86 Å, 2 Fe at 2.77 Å, 2 Eu at 3.21 Å
Pt ×4; neighbours 3 P at 2.32–2.33 Å, 5 Eu at 3.09–3.40 Å
Pt ×2; neighbours 8 Pt at 2.75–2.77 Å, 4 Fe at 2.86 Å
Volume 218.1 Å³ per formula unit, formation energy -0.772 eV/atom

Crystal structures (±1.2 kcal/mol per atom)

Eu2GaNbO7
Space group Imma (No. 74), 44 atoms in the conventional cell
Cell: a = 7.158 Å, b = 7.333 Å, c = 10.258 Å
Eu ×4 at 0.2500 0.2500 0.2500
Eu ×4 at 0.0000 0.0000 0.5000
Nb ×4 at 0.0000 0.0000 0.0000
Ga ×4 at 0.7500 0.7500 0.2500
O ×4 at 0.5000 0.2500 0.1258
O ×4 at 0.0000 0.2500 0.0781
O ×4 at 0.5000 0.7500 0.1678
O ×16 at 0.2978 0.9567 0.3750
Volume 134.6 Å³ per formula unit, formation energy -775 kcal/mol

Eu3Ni4Ga4
Space group I-43m (No. 217), 22 atoms in the conventional cell
Cell: a = 7.452 Å
Eu ×6 at 0.5000 0.0000 0.5000
Ga ×8 at 0.3030 0.3030 0.6970
Ni ×8 at 0.1205 0.1205 0.8795
Volume 206.9 Å³ per formula unit, formation energy -124 kcal/mol

Eu3GaO6
Space group Cmc2_1 (No. 36), 40 atoms in the conventional cell
Cell: a = 8.986 Å, b = 11.281 Å, c = 5.468 Å
Eu ×8 at 0.6932 0.1059 0.5288
Eu ×4 at 0.0000 0.8960 0.5710
Ga ×4 at 0.0000 0.6926 0.9937
O ×8 at 0.1557 0.7627 0.8203
O ×8 at 0.8402 0.0151 0.7986
O ×4 at 0.0000 0.5412 0.8571
O ×4 at 0.0000 0.7146 0.3262
Volume 138.6 Å³ per formula unit, formation energy -736 kcal/mol

EuGaO3
Space group P6_3/mmc (No. 194), 10 atoms in the conventional cell
Cell: a = 3.593 Å, c = 11.403 Å
Eu ×2 at 0.0000 0.0000 0.5000
Ga ×2 at 0.6667 0.3333 0.7500
O ×4 at 0.6667 0.3333 0.5873
O ×2 at 0.0000 0.0000 0.7500
Volume 63.8 Å³ per formula unit, formation energy -327 kcal/mol

Eu2Ga2O5
Space group P4/mmm (No. 123), 9 atoms in the conventional cell
Cell: a = 3.847 Å, c = 7.621 Å
Eu ×1 at 0.0000 0.0000 0.0000
Eu ×1 at 0.0000 0.0000 0.5000
Ga ×2 at 0.5000 0.5000 0.2568
O ×4 at 0.5000 0.0000 0.2161
O ×1 at 0.5000 0.5000 0.5000
Volume 112.8 Å³ per formula unit, formation energy -550 kcal/mol

EuGaO3
Space group Pnma (No. 62), 20 atoms in the conventional cell
Cell: a = 5.514 Å, b = 7.585 Å, c = 5.329 Å
Eu ×4 at 0.4431 0.2500 0.5133
Ga ×4 at 0.0000 0.0000 0.5000
O ×8 at 0.2013 0.0482 0.7996
O ×4 at 0.5275 0.2500 0.0923
Volume 55.7 Å³ per formula unit, formation energy -334 kcal/mol

Crystal structure

EuCuGa
Space group C2/m (No. 12), 12 atoms in the conventional cell
Cell: a = 10.236 Å, b = 4.510 Å, c = 7.438 Å, β = 133.06 °
Eu ×4 at 0.9428 0.5000 0.6880; neighbours 6 Cu at 3.06–3.39 Å, 6 Ga at 3.12–3.36 Å, 6 Eu at 3.66–4.51 Å
Ga ×4 at 0.6689 0.5000 0.1010; neighbours 3 Cu at 2.57–2.69 Å, 1 Ga at 2.67 Å, 6 Eu at 3.12–3.36 Å
Cu ×4 at 0.8328 0.0000 0.2624; neighbours 3 Ga at 2.57–2.69 Å, 1 Cu at 2.77 Å, 6 Eu at 3.06–3.39 Å
Volume 62.7 Å³ per formula unit, formation energy -24 kcal/mol